## Mixtures of solids and their lowest-energy products at 0 K (calculated, machine-learned potential)

Er2O3 + La: no products of lower energy found

SrS + Co2S3: no products of lower energy found

PuTe2 + 4 Na → Pu + 2 Na2Te
Formation energies (kcal/mol): PuTe2 -89; Na 0; Pu 0; Na2Te -77.
ΔE = 1×(0) + 2×(-77) − 1×(-89) − 4×(0) = -65 ± 6 kcal/mol

Y2Te3 + Sb2Te3: no products of lower energy found

MnI2 + InI3: no products of lower energy found

HoI3 + ErI3: no products of lower energy found

SnF4 + Pb → PbSnF4
Formation energies (kcal/mol): SnF4 -298; Pb 0; PbSnF4 -325.
ΔE = 1×(-325) − 1×(-298) − 1×(0) = -27 ± 3 kcal/mol

AgF + Xe: no products of lower energy found

3 CeTe2 + 4 Sc → 3 CeTe + Sc2Te + 2 ScTe
Formation energies (kcal/mol): CeTe2 -107.2; Sc 0.0; CeTe -78.9; Sc2Te -63.6; ScTe -61.3.
ΔE = 3×(-78.9) + 1×(-63.6) + 2×(-61.3) − 3×(-107.2) − 4×(0.0) ≈ -101 ± 11 kcal/mol

MgI2 + AlI3: no products of lower energy found


Er2O3 + Pm: no products of lower energy found
FeI2 + NbI5: no products of lower energy found
6 Np2Se5 + 5 Ir → 5 IrSe2 + 4 Np3Se5   -60 ± 40 kcal/mol
TmBr3 + Tl: no products of lower energy found
PbSe + OsSe2: no products of lower energy found
3 Re2O7 + 7 W → 6 Re + 7 WO3   -501 ± 15 kcal/mol
Yb2Se3 + SnSe: no products of lower energy found
SnSe + CaSe: no products of lower energy found


Er2O3 + Cd: no products of lower energy found
NaBr + Tc: no products of lower energy found
EuBr2 + 2 K = Eu + 2 KBr   -74 ± 10 kJ/mol
Hg2I2 + YI3: no products of lower energy found
3 ZrSe2 + As2Se3 = 2 As + 3 ZrSe3   -42 ± 50 kJ/mol
FeS + Rh2S3 = FeRh2S4   -3 ± 15 kJ/mol